# Relaxed crystal structure (calculated, from a machine-learned potential, ±0.03 eV per atom)

ZnWF4
Space group P-1 (No. 2), 12 atoms in the conventional cell
Cell: a = 5.245 Å, b = 5.471 Å, c = 6.280 Å, α = 73.23 °, β = 72.33 °, γ = 77.59 °
Zn ×1 at 0.0000 0.0000 0.0000; neighbours 6 F at 1.91–2.09 Å
Zn ×1 at 0.0000 0.0000 0.5000; neighbours 6 F at 1.94–2.06 Å
W ×2 at 0.4990 0.4998 0.6778; neighbours 4 F at 2.03–2.09 Å, 1 W at 2.23 Å
F ×2 at 0.2309 0.8319 0.7304; neighbours 2 Zn at 2.05–2.09 Å, 1 W at 2.09 Å
F ×2 at 0.2030 0.2838 0.8823; neighbours 1 Zn at 1.91 Å, 1 W at 2.04 Å
F ×2 at 0.7697 0.1706 0.7617; neighbours 2 Zn at 2.06–2.09 Å, 1 W at 2.08 Å
F ×2 at 0.2072 0.2862 0.3709; neighbours 1 Zn at 1.94 Å, 1 W at 2.03 Å
Volume 81.4 Å³ per formula unit, formation energy -12.46 eV per formula unit